## Crystal structures (calculated, from a machine-learned potential, ±3 kJ/mol per atom)

MgMn8O13F3
Space group P1 (No. 1), 25 atoms in the conventional cell
Cell: a = 5.606 Å, b = 6.461 Å, c = 6.945 Å, α = 93.00 °, β = 95.10 °, γ = 91.10 °
Mg ×1 at 0.4017 0.1212 0.8899
Mn ×1 at 0.3612 0.8627 0.5930
Mn ×1 at 0.7036 0.6151 0.8675
Mn ×1 at 0.1370 0.8750 0.1397
Mn ×1 at 0.1198 0.3651 0.6172
Mn ×1 at 0.8773 0.1254 0.8609
Mn ×1 at 0.8472 0.6324 0.3763
Mn ×1 at 0.6398 0.1318 0.3807
Mn ×1 at 0.3215 0.3977 0.1641
O ×1 at 0.1140 0.9257 0.8712
O ×1 at 0.6268 0.9045 0.8134
O ×1 at 0.6256 0.8436 0.4081
O ×1 at 0.6584 0.3355 0.9023
O ×1 at 0.8962 0.5754 0.6401
O ×1 at 0.1330 0.3245 0.9008
O ×1 at 0.1105 0.8253 0.4023
O ×1 at 0.8846 0.1648 0.6010
O ×1 at 0.0780 0.4170 0.3642
O ×1 at 0.8872 0.6699 0.1107
O ×1 at 0.3570 0.1523 0.5940
O ×1 at 0.5986 0.4202 0.3356
O ×1 at 0.3753 0.1077 0.1782
F ×1 at 0.3806 0.5766 0.6674
F ×1 at 0.3915 0.6550 0.0659
F ×1 at 0.8664 0.0957 0.1354
Volume 250.2 Å³ per formula unit, formation energy -5022 kJ/mol

MgMn6O7F5
Space group P1 (No. 1), 19 atoms in the conventional cell
Cell: a = 5.113 Å, b = 5.739 Å, c = 7.452 Å, α = 82.53 °, β = 84.76 °, γ = 79.50 °
Mg ×1 at 0.0340 0.6539 0.8264
Mn ×1 at 0.5239 0.5133 0.0101
Mn ×1 at 0.4860 0.1468 0.3123
Mn ×1 at 0.5137 0.8285 0.6485
Mn ×1 at 0.0057 0.6846 0.3261
Mn ×1 at 0.7993 0.3044 0.6589
Mn ×1 at 0.0684 0.0678 0.0384
O ×1 at 0.8551 0.6542 0.5727
O ×1 at 0.8202 0.9791 0.2344
O ×1 at 0.8765 0.3551 0.9232
O ×1 at 0.5914 0.1164 0.5481
O ×1 at 0.4195 0.5420 0.7714
O ×1 at 0.3645 0.2032 0.0821
O ×1 at 0.1860 0.7191 0.0806
F ×1 at 0.6932 0.8398 0.8933
F ×1 at 0.6526 0.4874 0.2440
F ×1 at 0.3098 0.8414 0.4158
F ×1 at 0.1548 0.3536 0.3940
F ×1 at 0.1453 0.9830 0.7530
Volume 212.7 Å³ per formula unit, formation energy -4378 kJ/mol

MgMn8O8F8
Space group P1 (No. 1), 25 atoms in the conventional cell
Cell: a = 4.751 Å, b = 4.842 Å, c = 12.145 Å, α = 89.23 °, β = 88.04 °, γ = 87.51 °
Mg ×1 at 0.5068 0.0098 0.3730
Mn ×1 at 0.9637 0.9595 0.9925
Mn ×1 at 0.0421 0.0296 0.2324
Mn ×1 at 0.9844 0.9269 0.5110
Mn ×1 at 0.0461 0.0206 0.7527
Mn ×1 at 0.4878 0.5295 0.6311
Mn ×1 at 0.5280 0.4577 0.1156
Mn ×1 at 0.4643 0.5187 0.3743
Mn ×1 at 0.4796 0.5214 0.8723
O ×1 at 0.1791 0.7908 0.3662
O ×1 at 0.2041 0.8105 0.6416
O ×1 at 0.1753 0.8049 0.8738
O ×1 at 0.3730 0.2958 0.2559
O ×1 at 0.3353 0.3421 0.7514
O ×1 at 0.6729 0.6667 0.9946
O ×1 at 0.6218 0.7104 0.4910
O ×1 at 0.8055 0.1762 0.1078
F ×1 at 0.2079 0.7369 0.1180
F ×1 at 0.2863 0.2526 0.9938
F ×1 at 0.3241 0.2418 0.4917
F ×1 at 0.6855 0.7637 0.2586
F ×1 at 0.7041 0.7374 0.7499
F ×1 at 0.8126 0.2424 0.3817
F ×1 at 0.8155 0.2358 0.6281
F ×1 at 0.8081 0.2182 0.8639
Volume 279.0 Å³ per formula unit, formation energy -5708 kJ/mol

MgMn6O8F4
Space group P1 (No. 1), 19 atoms in the conventional cell
Cell: a = 5.081 Å, b = 5.600 Å, c = 7.432 Å, α = 82.30 °, β = 87.06 °, γ = 84.93 °
Mg ×1 at 0.9976 0.3376 0.1615
Mn ×1 at 0.4923 0.4516 0.9652
Mn ×1 at 0.4939 0.8367 0.6760
Mn ×1 at 0.5250 0.1794 0.3599
Mn ×1 at 0.0073 0.3288 0.6691
Mn ×1 at 0.9712 0.7041 0.3542
Mn ×1 at 0.0066 0.9488 0.9867
O ×1 at 0.8716 0.3874 0.4240
O ×1 at 0.8670 0.6829 0.1208
O ×1 at 0.6887 0.1828 0.1067
O ×1 at 0.6936 0.5235 0.7555
O ×1 at 0.6624 0.8836 0.4469
O ×1 at 0.3205 0.1505 0.5811
O ×1 at 0.3141 0.7621 0.9025
O ×1 at 0.1486 0.2607 0.9132
F ×1 at 0.8036 0.0182 0.7601
F ×1 at 0.3315 0.4617 0.2249
F ×1 at 0.1771 0.6631 0.5643
F ×1 at 0.1552 0.9982 0.2525
Volume 208.6 Å³ per formula unit, formation energy -4167 kJ/mol

## Crystal structures (±0.03 eV per atom)

### MgMn12O14F10
Space group P1 (No. 1), 37 atoms in the conventional cell
Cell: a = 4.721 Å, b = 5.677 Å, c = 14.795 Å, α = 92.51 °, β = 91.51 °, γ = 91.22 °
Mg ×1 at 0.5090 0.9017 0.9220
Mn ×1 at 0.9891 0.8732 0.5831
Mn ×1 at 0.0482 0.1660 0.7606
Mn ×1 at 0.0249 0.6337 0.9176
Mn ×1 at 0.0243 0.8296 0.2586
Mn ×1 at 0.0079 0.1697 0.4213
Mn ×1 at 0.0255 0.1251 0.0891
Mn ×1 at 0.4834 0.6391 0.4071
Mn ×1 at 0.4580 0.6421 0.0899
Mn ×1 at 0.5022 0.7109 0.7327
Mn ×1 at 0.5301 0.3763 0.9040
Mn ×1 at 0.5084 0.3683 0.5742
Mn ×1 at 0.4614 0.3425 0.2529
O ×1 at 0.2079 0.9120 0.6889
O ×1 at 0.2199 0.8751 0.3675
O ×1 at 0.2140 0.8329 0.0120
O ×1 at 0.3395 0.1363 0.8439
O ×1 at 0.1981 0.1403 0.5302
O ×1 at 0.2367 0.0874 0.2078
O ×1 at 0.3369 0.6442 0.8443
O ×1 at 0.2590 0.4012 0.3589
O ×1 at 0.2299 0.5874 0.1813
O ×1 at 0.6930 0.6219 0.9814
O ×1 at 0.8561 0.4055 0.8298
O ×1 at 0.7193 0.6515 0.6325
O ×1 at 0.7053 0.3978 0.4699
O ×1 at 0.6934 0.6128 0.3075
F ×1 at 0.2920 0.4079 0.6834
F ×1 at 0.2570 0.6373 0.5169
F ×1 at 0.2342 0.3623 0.0024
F ×1 at 0.6779 0.3643 0.1396
F ×1 at 0.8031 0.8790 0.8229
F ×1 at 0.7370 0.8856 0.4751
F ×1 at 0.7619 0.1531 0.6621
F ×1 at 0.7307 0.1345 0.9834
F ×1 at 0.7650 0.8616 0.1515
F ×1 at 0.7739 0.1227 0.3146
Volume 395.9 Å³ per formula unit, formation energy -84.31 eV per formula unit

### MgMn6O8F4
Space group P1 (No. 1), 19 atoms in the conventional cell
Cell: a = 5.015 Å, b = 5.590 Å, c = 7.458 Å, α = 84.96 °, β = 86.65 °, γ = 82.23 °
Mg ×1 at 0.9716 0.6634 0.8419
Mn ×1 at 0.4617 0.4972 0.9852
Mn ×1 at 0.4819 0.8246 0.6430
Mn ×1 at 0.5240 0.1910 0.3479
Mn ×1 at 0.9652 0.2854 0.6462
Mn ×1 at 0.9849 0.6563 0.3234
Mn ×1 at 0.0568 0.0421 0.0139
O ×1 at 0.8062 0.3531 0.4244
O ×1 at 0.8879 0.7668 0.0947
O ×1 at 0.6716 0.5219 0.7571
O ×1 at 0.7006 0.8771 0.4305
O ×1 at 0.2836 0.1138 0.5655
O ×1 at 0.3218 0.4853 0.2279
O ×1 at 0.3027 0.8042 0.8823
O ×1 at 0.1513 0.3190 0.8794
F ×1 at 0.8006 0.9911 0.7749
F ×1 at 0.7133 0.2346 0.0787
F ×1 at 0.1420 0.6317 0.5726
F ×1 at 0.2723 0.0153 0.2270
Volume 206.1 Å³ per formula unit, formation energy -42.99 eV per formula unit

### MgMn5O9F
Space group P1 (No. 1), 16 atoms in the conventional cell
Cell: a = 4.996 Å, b = 5.138 Å, c = 7.607 Å, α = 106.04 °, β = 102.40 °, γ = 101.15 °
Mg ×1 at 0.3077 0.6221 0.1139
Mn ×1 at 0.2047 0.3623 0.4094
Mn ×1 at 0.9962 0.0242 0.0025
Mn ×1 at 0.6062 0.2076 0.2027
Mn ×1 at 0.7968 0.5598 0.5970
Mn ×1 at 0.3824 0.8206 0.7856
O ×1 at 0.9680 0.3695 0.1634
O ×1 at 0.5411 0.5385 0.3478
O ×1 at 0.1359 0.7079 0.5388
O ×1 at 0.3464 0.2269 0.9839
O ×1 at 0.6264 0.8609 0.0344
O ×1 at 0.2870 0.0237 0.2558
O ×1 at 0.8543 0.1909 0.4223
O ×1 at 0.4548 0.4151 0.6398
O ×1 at 0.0587 0.6776 0.8618
F ×1 at 0.7214 0.9779 0.7290
Volume 176.5 Å³ per formula unit, formation energy -33.46 eV per formula unit

### MgMn6O10F2
Space group Pm (No. 6), 19 atoms in the conventional cell
Cell: a = 5.056 Å, b = 2.842 Å, c = 13.720 Å, β = 96.37 °
Mg ×1 at 0.4881 0.0000 0.3255
Mn ×1 at 0.9938 0.5000 0.9897
Mn ×1 at 0.9788 0.5000 0.3514
Mn ×1 at 0.0337 0.5000 0.6682
Mn ×1 at 0.5311 0.0000 0.1298
Mn ×1 at 0.5103 0.0000 0.5230
Mn ×1 at 0.4665 0.0000 0.8447
O ×1 at 0.1614 0.0000 0.6009
O ×1 at 0.1321 0.0000 0.9227
O ×1 at 0.3321 0.5000 0.0738
O ×1 at 0.3259 0.5000 0.7604
O ×1 at 0.3674 0.5000 0.4253
O ×1 at 0.6187 0.5000 0.2369
O ×1 at 0.6899 0.5000 0.5881
O ×1 at 0.6652 0.5000 0.9059
O ×1 at 0.8644 0.0000 0.0640
O ×1 at 0.8275 0.0000 0.4114
F ×1 at 0.1224 0.0000 0.2699
F ×1 at 0.8771 0.0000 0.7372
Volume 195.9 Å³ per formula unit, formation energy -39.45 eV per formula unit

### MgMn6O8F4
Space group P1 (No. 1), 19 atoms in the conventional cell
Cell: a = 5.010 Å, b = 5.070 Å, c = 8.632 Å, α = 89.80 °, β = 89.72 °, γ = 88.28 °
Mg ×1 at 0.4983 0.9949 0.3552
Mn ×1 at 0.9957 0.0011 0.9823
Mn ×1 at 0.9959 0.9952 0.6696
Mn ×1 at 0.9978 0.0029 0.3507
Mn ×1 at 0.4974 0.4967 0.1637
Mn ×1 at 0.5243 0.5259 0.8531
Mn ×1 at 0.4942 0.4936 0.4969
O ×1 at 0.8084 0.8327 0.8288
O ×1 at 0.7849 0.8528 0.4974
O ×1 at 0.6971 0.3363 0.0076
O ×1 at 0.6820 0.3232 0.3363
O ×1 at 0.3143 0.6728 0.0075
O ×1 at 0.3120 0.6697 0.3365
O ×1 at 0.1781 0.1541 0.8290
O ×1 at 0.2129 0.1437 0.4987
F ×1 at 0.7837 0.8656 0.1813
F ×1 at 0.6928 0.3420 0.6681
F ×1 at 0.3118 0.6606 0.6691
F ×1 at 0.2181 0.1363 0.1824
Volume 219.2 Å³ per formula unit, formation energy -41.86 eV per formula unit

### MgMn6O5F7
Space group P1 (No. 1), 19 atoms in the conventional cell
Cell: a = 5.870 Å, b = 6.030 Å, c = 7.397 Å, α = 68.81 °, β = 70.52 °, γ = 74.22 °
Mg ×1 at 0.3323 0.7974 0.6728
Mn ×1 at 0.7245 0.6459 0.8953
Mn ×1 at 0.3127 0.3165 0.6650
Mn ×1 at 0.6937 0.6500 0.3345
Mn ×1 at 0.3010 0.3163 0.1557
Mn ×1 at 0.9092 0.0957 0.5143
Mn ×1 at 0.9934 0.0249 0.0023
O ×1 at 0.5534 0.5025 0.6174
O ×1 at 0.2168 0.2295 0.9437
O ×1 at 0.0947 0.0974 0.7122
O ×1 at 0.7791 0.8141 0.0572
O ×1 at 0.9463 0.4038 0.3078
F ×1 at 0.0490 0.6803 0.6679
F ×1 at 0.4106 0.9264 0.3728
F ×1 at 0.9408 0.9274 0.2923
F ×1 at 0.3989 0.3994 0.3772
F ×1 at 0.5935 0.9587 0.6661
F ×1 at 0.3264 0.6839 0.9617
F ×1 at 0.6841 0.3007 0.0247
Volume 226.7 Å³ per formula unit, formation energy -48.67 eV per formula unit